Crystal structures (calculated, ±0.05 eV per atom)

LaWIn
Space group F-43m (No. 216), 12 atoms in the conventional cell
Cell: a = 6.815 Å
La ×4 at 0.7500 0.2500 0.7500; neighbours 4 W at 2.95 Å, 6 In at 3.41 Å, 12 La at 4.82 Å
In ×4 at 0.7500 0.2500 0.2500; neighbours 4 W at 2.95 Å, 6 La at 3.41 Å
W ×4 at 0.5000 0.5000 0.0000; neighbours 4 La at 2.95 Å, 4 In at 2.95 Å
Volume 79.1 Å³ per formula unit, formation energy 2.84 eV per formula unit
Same arrangement of atoms: ZrFeSb, CePtBi, UNiSn, UPtSn

---

KLiTi2P2O10
Space group Pna2_1 (No. 33), 64 atoms in the conventional cell
Cell: a = 12.616 Å, b = 6.393 Å, c = 10.559 Å
K ×4 at 0.6079 0.1913 0.2113; neighbours 10 O at 2.59–3.53 Å
Li ×4 at 0.6047 0.5591 0.9793; neighbours 4 O at 1.93–2.29 Å
Ti ×4 at 0.6324 0.4849 0.5156; neighbours 6 O at 1.70–2.26 Å
Ti ×4 at 0.7416 0.2130 0.7683; neighbours 6 O at 1.74–2.09 Å
P ×4 at 0.4943 0.3402 0.7525; neighbours 4 O at 1.53–1.56 Å
P ×4 at 0.6839 0.9845 0.5058; neighbours 4 O at 1.52–1.55 Å
O ×4 at 0.5004 0.4577 0.6236; neighbours 1 P at 1.56 Å, 1 Li at 2.02 Å, 1 Ti at 2.03 Å, 1 K at 2.79 Å
O ×4 at 0.5080 0.5029 0.3616; neighbours 1 P at 1.53 Å, 1 Li at 1.93 Å, 1 Ti at 2.26 Å, 1 K at 2.84 Å
O ×4 at 0.6071 0.7902 0.2473; neighbours 1 P at 1.53 Å, 1 Ti at 1.99 Å, 1 K at 2.59 Å
O ×4 at 0.5883 0.1905 0.7671; neighbours 1 P at 1.53 Å, 1 Ti at 1.94 Å, 1 K at 3.53 Å
O ×4 at 0.6174 0.1771 0.4751; neighbours 1 P at 1.52 Å, 1 Ti at 2.02 Å, 1 K at 2.79 Å
O ×4 at 0.6137 0.7951 0.5285; neighbours 1 P at 1.52 Å, 1 Ti at 2.00 Å, 1 K at 3.40 Å
O ×4 at 0.7299 0.5167 0.3768; neighbours 2 Ti at 1.74–1.92 Å, 1 K at 3.12 Å
O ×4 at 0.7207 0.4520 0.6352; neighbours 2 Ti at 1.70–2.09 Å, 1 K at 2.77 Å
O ×4 at 0.7419 0.5264 0.1193; neighbours 1 P at 1.54 Å, 1 Ti at 1.99 Å, 1 Li at 2.29 Å, 1 K at 2.90 Å
O ×4 at 0.7359 0.4435 0.8968; neighbours 1 P at 1.55 Å, 1 Ti at 2.00 Å, 1 Li at 2.01 Å, 1 K at 3.20 Å
Volume 212.9 Å³ per formula unit, formation energy -46.06 eV per formula unit

---

NbFeRu2
Space group Fm-3m (No. 225), 16 atoms in the conventional cell
Cell: a = 6.134 Å
Nb ×4 at 0.0000 0.0000 0.0000; neighbours 8 Ru at 2.66 Å, 6 Fe at 3.07 Å
Fe ×4 at 0.0000 0.0000 0.5000; neighbours 8 Ru at 2.66 Å, 6 Nb at 3.07 Å
Ru ×8 at 0.2500 0.2500 0.7500; neighbours 4 Fe at 2.66 Å, 4 Nb at 2.66 Å, 6 Ru at 3.07 Å
Volume 57.7 Å³ per formula unit, formation energy -0.66 eV per formula unit
Same arrangement of atoms: TiMo2W, Tm2RhPd, Ta2MnOs, Lu2IrCu

---

Mg6Si5
Space group P1 (No. 1), 22 atoms in the conventional cell
Cell: a = 5.630 Å, b = 6.389 Å, c = 12.237 Å, α = 99.40 °, β = 101.34 °, γ = 92.01 °
Mg ×1 at 0.0848 0.9199 0.9798; neighbours 4 Si at 2.76–3.03 Å, 9 Mg at 3.14–3.40 Å
Mg ×1 at 0.9566 0.1445 0.4952; neighbours 5 Si at 2.76–3.15 Å, 5 Mg at 3.11–3.30 Å
Mg ×1 at 0.2158 0.8035 0.6490; neighbours 6 Si at 2.67–3.06 Å, 4 Mg at 3.02–3.42 Å
Mg ×1 at 0.3186 0.3988 0.3935; neighbours 5 Si at 2.74–3.00 Å, 5 Mg at 3.13–3.31 Å
Mg ×1 at 0.1196 0.6655 0.2048; neighbours 5 Si at 2.70–3.07 Å, 6 Mg at 3.12–3.40 Å
Mg ×1 at 0.5328 0.0489 0.8630; neighbours 3 Si at 2.82–2.94 Å, 9 Mg at 3.02–3.36 Å
Mg ×1 at 0.4842 0.3114 0.6460; neighbours 5 Si at 2.85–2.99 Å, 5 Mg at 3.18–3.34 Å
Mg ×1 at 0.4365 0.9188 0.4297; neighbours 5 Si at 2.67–3.12 Å, 7 Mg at 3.11–3.34 Å
Mg ×1 at 0.4656 0.3396 0.0838; neighbours 5 Si at 2.77–3.05 Å, 8 Mg at 3.03–3.33 Å
Mg ×1 at 0.3746 0.5533 0.8770; neighbours 2 Si at 2.66–2.71 Å, 9 Mg at 3.03–3.42 Å
Mg ×1 at 0.9122 0.4183 0.9612; neighbours 3 Si at 2.73–2.85 Å, 8 Mg at 3.05–3.39 Å
Mg ×1 at 0.6316 0.8503 0.0987; neighbours 3 Si at 2.69–3.00 Å, 7 Mg at 3.10–3.33 Å
Si ×1 at 0.0069 0.7157 0.4187; neighbours 2 Si at 2.38 Å, 5 Mg at 2.67–2.79 Å
Si ×1 at 0.7559 0.5803 0.5306; neighbours 3 Si at 2.38–2.48 Å, 5 Mg at 2.79–3.12 Å
Si ×1 at 0.7565 0.6733 0.7981; neighbours 2 Si at 2.47–2.53 Å, 5 Mg at 2.66–2.90 Å
Si ×1 at 0.9917 0.2289 0.1488; neighbours 2 Si at 2.39–2.44 Å, 6 Mg at 2.73–3.05 Å
Si ×1 at 0.3407 0.0557 0.2246; neighbours 2 Si at 2.39–2.48 Å, 6 Mg at 2.69–3.03 Å
Si ×1 at 0.6908 0.9118 0.6499; neighbours 3 Si at 2.43–2.53 Å, 6 Mg at 2.74–3.15 Å
Si ×1 at 0.0257 0.1329 0.7774; neighbours 2 Si at 2.43 Å, 4 Mg at 2.79–2.98 Å
Si ×1 at 0.6369 0.6221 0.2830; neighbours 2 Si at 2.38–2.44 Å, 6 Mg at 2.77–3.07 Å
Si ×1 at 0.7426 0.2569 0.2924; neighbours 3 Si at 2.44–2.48 Å, 3 Mg at 2.76–3.00 Å
Si ×1 at 0.0125 0.4496 0.6911; neighbours 3 Si at 2.43–2.48 Å, 5 Mg at 2.67–2.99 Å
Volume 212.4 Å³ per formula unit, formation energy 1.11 eV per formula unit